# Relaxed crystal structures (computed, machine-learned potential, ±0.03 eV per atom)

### BaMg14CuO16
Space group Pmm2 (No. 25), 32 atoms in the conventional cell
Cell: a = 4.118 Å, b = 8.066 Å, c = 10.389 Å
Ba ×1 at 0.5000 0.0000 0.4420; neighbours 6 O at 2.42–3.59 Å
Mg ×1 at 0.5000 0.0000 0.9796; neighbours 6 O at 1.99–2.16 Å
Mg ×1 at 0.5000 0.5000 0.4840; neighbours 5 O at 1.98–2.18 Å
Mg ×2 at 0.0000 0.2546 0.9864; neighbours 6 O at 1.98–2.32 Å
Mg ×2 at 0.0000 0.2640 0.5681; neighbours 5 O at 2.06–2.13 Å
Mg ×1 at 0.0000 0.5000 0.7890; neighbours 5 O at 1.99–2.06 Å
Mg ×1 at 0.0000 0.0000 0.7629; neighbours 6 O at 2.06–2.31 Å
Mg ×1 at 0.0000 0.5000 0.2809; neighbours 5 O at 2.06–2.14 Å
Mg ×1 at 0.0000 0.0000 0.1783; neighbours 5 O at 2.00–2.06 Å
Mg ×2 at 0.5000 0.2516 0.7556; neighbours 6 O at 2.01–2.49 Å
Mg ×2 at 0.5000 0.2653 0.1913; neighbours 5 O at 2.04–2.14 Å
Cu ×1 at 0.5000 0.5000 0.9803; neighbours 5 O at 1.94–2.13 Å
O ×1 at 0.5000 0.5000 0.7749; neighbours 4 Mg at 2.01–2.06 Å, 1 Cu at 2.13 Å
O ×1 at 0.5000 0.0000 0.7877; neighbours 5 Mg at 1.99–2.08 Å, 1 Ba at 3.59 Å
O ×1 at 0.5000 0.5000 0.2741; neighbours 5 Mg at 2.06–2.18 Å
O ×1 at 0.5000 0.0000 0.1873; neighbours 5 Mg at 2.06–2.16 Å, 1 Ba at 2.65 Å
O ×2 at 0.0000 0.2550 0.7681; neighbours 6 Mg at 1.99–2.27 Å
O ×2 at 0.0000 0.2506 0.2096; neighbours 5 Mg at 2.05–2.32 Å
O ×1 at 0.0000 0.5000 0.9831; neighbours 3 Mg at 1.98–2.02 Å, 2 Cu at 2.06 Å
O ×1 at 0.0000 0.0000 0.9855; neighbours 6 Mg at 2.00–2.31 Å
O ×1 at 0.0000 0.5000 0.4824; neighbours 5 Mg at 2.06–2.10 Å
O ×1 at 0.0000 0.0000 0.5645; neighbours 3 Mg at 2.06–2.13 Å, 2 Ba at 2.42 Å
O ×2 at 0.5000 0.2598 0.9954; neighbours 1 Cu at 1.94 Å, 5 Mg at 2.04–2.49 Å
O ×2 at 0.5000 0.2731 0.5572; neighbours 4 Mg at 1.98–2.07 Å, 1 Ba at 2.51 Å
Volume 345.1 Å³ per formula unit, formation energy −89.92 eV per formula unit

### K3Nb3B2O12
Space group Pmc2_1 (No. 26), 80 atoms in the conventional cell
Cell: a = 15.149 Å, b = 3.962 Å, c = 17.478 Å
K ×4 at 0.7021 0.0063 0.8841; neighbours 13 O at 2.71–3.25 Å
K ×4 at 0.2021 0.9988 0.1336; neighbours 13 O at 2.77–3.17 Å
K ×2 at 0.5000 0.9930 0.0809; neighbours 13 O at 2.71–3.24 Å
K ×2 at 0.0000 0.9839 0.3308; neighbours 13 O at 2.73–3.23 Å
Nb ×4 at 0.8769 0.5369 0.9713; neighbours 6 O at 1.81–2.16 Å
Nb ×4 at 0.3768 0.5215 0.7212; neighbours 6 O at 1.81–2.16 Å
Nb ×2 at 0.0000 0.4517 0.1559; neighbours 6 O at 1.82–2.15 Å
Nb ×2 at 0.5000 0.5189 0.9061; neighbours 6 O at 1.81–2.16 Å
B ×4 at 0.3335 0.4963 0.0329; neighbours 3 O at 1.37 Å
B ×4 at 0.8333 0.5102 0.2828; neighbours 3 O at 1.36 Å
O ×4 at 0.9070 0.5045 0.7381; neighbours 1 B at 1.36 Å, 1 Nb at 2.02 Å, 4 K at 2.89–3.17 Å
O ×4 at 0.9094 0.4944 0.0781; neighbours 2 Nb at 1.94 Å, 2 K at 2.77–2.79 Å
O ×2 at 0.0000 0.0055 0.6628; neighbours 2 Nb at 1.82–2.15 Å, 3 K at 2.94–3.10 Å
O ×4 at 0.1589 0.5110 0.3606; neighbours 1 B at 1.37 Å, 1 Nb at 2.02 Å, 4 K at 2.87–3.23 Å
O ×4 at 0.4070 0.4682 0.9881; neighbours 1 B at 1.37 Å, 1 Nb at 2.02 Å, 4 K at 2.86–3.25 Å
O ×4 at 0.2483 0.5267 0.2498; neighbours 1 B at 1.37 Å, 1 Nb at 2.02 Å, 4 K at 2.85–3.25 Å
O ×2 at 0.0000 0.4972 0.9422; neighbours 2 Nb at 1.94 Å, 2 K at 2.73–2.83 Å
O ×4 at 0.2516 0.5092 0.5002; neighbours 1 B at 1.37 Å, 1 Nb at 2.02 Å, 4 K at 2.88–3.17 Å
O ×4 at 0.8699 0.9938 0.9679; neighbours 2 Nb at 1.81–2.16 Å, 3 K at 2.93–3.10 Å
O ×4 at 0.3418 0.5294 0.1103; neighbours 1 B at 1.37 Å, 1 Nb at 2.02 Å, 4 K at 2.85–3.24 Å
O ×4 at 0.6302 0.9782 0.7177; neighbours 2 Nb at 1.81–2.16 Å, 3 K at 2.94–3.11 Å
O ×2 at 0.5000 0.9756 0.9131; neighbours 2 Nb at 1.81–2.16 Å, 3 K at 2.93–3.11 Å
O ×4 at 0.4094 0.4808 0.8282; neighbours 2 Nb at 1.94 Å, 2 K at 2.71–2.85 Å
O ×2 at 0.5000 0.5175 0.1924; neighbours 2 Nb at 1.94 Å, 2 K at 2.71–2.85 Å
Volume 262.3 Å³ per formula unit, formation energy −55.13 eV per formula unit

### MnFeP2O8
Space group P2_1/m (No. 11), 24 atoms in the conventional cell
Cell: a = 4.752 Å, b = 5.801 Å, c = 9.676 Å, β = 90.87 °
Mn ×2 at 0.4263 0.2500 0.2803; neighbours 6 O at 1.84–2.23 Å
Fe ×2 at 0.0602 0.2500 0.7764; neighbours 6 O at 1.92–2.14 Å
P ×2 at 0.1110 0.7500 0.9050; neighbours 4 O at 1.51–1.55 Å
P ×2 at 0.3952 0.7500 0.4090; neighbours 4 O at 1.50–1.56 Å
O ×2 at 0.1622 0.7500 0.0593; neighbours 1 P at 1.51 Å, 1 Fe at 1.92 Å
O ×4 at 0.2543 0.9571 0.8328; neighbours 1 P at 1.55 Å, 1 Fe at 2.01 Å, 1 Mn at 2.23 Å
O ×2 at 0.2071 0.2500 0.1216; neighbours 1 P at 1.53 Å, 1 Mn at 1.84 Å
O ×2 at 0.2932 0.2500 0.6156; neighbours 1 P at 1.50 Å, 1 Fe at 1.92 Å
O ×4 at 0.2414 0.9539 0.3353; neighbours 1 P at 1.56 Å, 1 Mn at 2.00 Å, 1 Fe at 2.14 Å
O ×2 at 0.3376 0.7500 0.5632; neighbours 1 P at 1.52 Å, 1 Mn at 1.87 Å
Volume 133.3 Å³ per formula unit, formation energy −27.33 eV per formula unit

### Mn3O5F
Space group C2/m (No. 12), 36 atoms in the conventional cell
Cell: a = 8.700 Å, b = 6.198 Å, c = 7.001 Å, β = 113.32 °
Mn ×2 at 0.5000 0.0000 0.0000; neighbours 6 O at 1.90–1.95 Å
Mn ×4 at 0.1685 0.0000 0.1546; neighbours 5 O at 1.82–1.94 Å, 1 F at 1.96 Å
Mn ×2 at 0.5000 0.0000 0.5000; neighbours 4 O at 1.89–1.93 Å, 2 F at 2.07 Å
Mn ×4 at 0.1584 0.0000 0.6776; neighbours 5 O at 1.86–1.90 Å, 1 F at 2.00 Å
O ×8 at 0.6674 0.8061 0.1693; neighbours 3 Mn at 1.90 Å
O ×4 at 0.5000 0.3056 0.5000; neighbours 3 Mn at 1.88 Å
O ×4 at 0.3943 0.0000 0.1994; neighbours 3 Mn at 1.86–1.95 Å
O ×4 at 0.0620 0.0000 0.8721; neighbours 3 Mn at 1.82–1.94 Å
F ×4 at 0.7492 0.0000 0.5417; neighbours 3 Mn at 1.96–2.07 Å
Volume 86.7 Å³ per formula unit, formation energy −17.74 eV per formula unit

### BaMnTiNbO6
Space group F-43m (No. 216), 40 atoms in the conventional cell
Cell: a = 7.924 Å
Ba ×4 at 0.7500 0.2500 0.2500; neighbours 12 O at 2.80 Å
Ti ×4 at 0.5000 0.5000 0.0000; neighbours 6 O at 1.97 Å
Mn ×4 at 0.7500 0.2500 0.7500
Nb ×4 at 0.5000 0.0000 0.0000; neighbours 6 O at 1.99 Å
O ×24 at 0.7512 0.0000 0.0000; neighbours 1 Ti at 1.97 Å, 1 Nb at 1.99 Å, 2 Ba at 2.80 Å
Volume 124.4 Å³ per formula unit, formation energy −27.83 eV per formula unit

### SrNi4NdO12
Space group P4/mmm (No. 123), 18 atoms in the conventional cell
Cell: a = 5.285 Å, c = 7.498 Å
Sr ×1 at 0.0000 0.0000 0.5000; neighbours 12 O at 2.64–2.77 Å
Nd ×1 at 0.5000 0.5000 0.0000; neighbours 12 O at 2.52–2.64 Å
Ni ×4 at 0.0000 0.5000 0.7452; neighbours 6 O at 1.84–1.91 Å
O ×8 at 0.2571 0.2571 0.7668; neighbours 2 Ni at 1.88 Å, 1 Nd at 2.52 Å, 1 Sr at 2.77 Å
O ×2 at 0.0000 0.5000 0.5000; neighbours 2 Ni at 1.84 Å, 2 Sr at 2.64 Å
O ×2 at 0.0000 0.5000 0.0000; neighbours 2 Ni at 1.91 Å, 2 Nd at 2.64 Å
Volume 209.4 Å³ per formula unit, formation energy −18.12 eV per formula unit

# Relaxed crystal structures (±5 kJ/mol per atom)

### H2NO2
Space group P2_1/c (No. 14), 40 atoms in the conventional cell
Cell: a = 4.779 Å, b = 6.571 Å, c = 10.614 Å, β = 100.07 °
H ×4 at 0.9960 0.4635 0.6443
H ×4 at 0.7848 0.5965 0.8464
H ×4 at 0.9643 0.3736 0.8665
H ×4 at 0.6865 0.4010 0.7458
N ×4 at 0.5674 0.2440 0.0167
N ×4 at 0.8573 0.0262 0.3012
O ×4 at 0.0409 0.5473 0.7218
O ×4 at 0.4287 0.1768 0.4199
O ×4 at 0.8300 0.2860 0.5246
O ×4 at 0.4479 0.3072 0.6087
Volume 41.0 Å³ per formula unit, formation energy -223 kJ/mol

### NaCoH3C3O6
Space group C2 (No. 5), 56 atoms in the conventional cell
Cell: a = 12.533 Å, b = 8.937 Å, c = 8.783 Å, β = 133.39 °
Na ×4 at 0.0897 0.4093 0.7369
Co ×4 at 0.4034 0.5919 0.0614
H ×2 at 0.5000 0.0005 0.0000
H ×4 at 0.5099 0.2526 0.2768
H ×4 at 0.2117 0.0076 0.4924
H ×2 at 0.0000 0.9608 0.5000
C ×2 at 0.0000 0.3773 0.0000
C ×4 at 0.3897 0.2585 0.1460
C ×4 at 0.2298 0.0093 0.3862
C ×2 at 0.5000 0.5842 0.5000
O ×4 at 0.0590 0.3152 0.9459
O ×4 at 0.3195 0.1435 0.1139
O ×4 at 0.1184 0.0476 0.1979
O ×4 at 0.0372 0.1499 0.6565
O ×4 at 0.3357 0.3776 0.0430
O ×4 at 0.1484 0.4756 0.5446
Volume 178.7 Å³ per formula unit, formation energy -1617 kJ/mol

### Mg149Cd
Space group P-6m2 (No. 187), 150 atoms in the conventional cell
Cell: a = 15.881 Å, c = 15.562 Å
Mg ×6 at 0.5321 0.6675 0.5000
Mg ×3 at 0.7328 0.8664 0.5000
Mg ×3 at 0.9333 0.8667 0.5000
Mg ×3 at 0.5328 0.0656 0.5000
Mg ×6 at 0.7332 0.0665 0.5000
Mg ×3 at 0.7334 0.2666 0.5000
Mg ×6 at 0.3994 0.7988 0.6653
Mg ×12 at 0.5995 0.9992 0.6663
Mg ×12 at 0.8001 0.8000 0.6666
Mg ×2 at 0.0000 0.0000 0.6667
Mg ×6 at 0.8000 0.2000 0.6665
Mg ×6 at 0.5998 0.1997 0.6664
Mg ×6 at 0.1997 0.8003 0.6671
Mg ×2 at 0.3333 0.6667 0.8326
Mg ×12 at 0.5331 0.6666 0.8331
Mg ×12 at 0.7332 0.6666 0.8332
Mg ×6 at 0.5332 0.0665 0.8331
Mg ×6 at 0.9333 0.8666 0.8334
Mg ×6 at 0.1333 0.8667 0.8334
Mg ×6 at 0.7333 0.2667 0.8331
Mg ×3 at 0.4000 0.7999 0.0000
Mg ×3 at 0.2000 0.8000 0.0000
Mg ×6 at 0.7999 0.7999 0.0000
Mg ×6 at 0.5999 0.9999 0.0000
Mg ×1 at 0.0000 0.0000 0.0000
Mg ×3 at 0.8000 0.2000 0.0000
Mg ×3 at 0.6000 0.1999 0.0000
Cd ×1 at 0.3333 0.6667 0.5000
Volume 3399.0 Å³ per formula unit, formation energy -16 kJ/mol
Same arrangement of atoms: Mg149Ga, Mg149Cr, Mg149V, Mg149Zr